# Relaxed crystal structures (calculated, ±1.2 kcal/mol per atom)

### V3OF11
Space group P1 (No. 1), 15 atoms in the conventional cell
Cell: a = 5.068 Å, b = 5.308 Å, c = 7.285 Å, α = 79.14 °, β = 84.90 °, γ = 88.60 °
V ×1 at 0.9715 0.9915 0.0249; neighbours 1 O at 1.60 Å, 5 F at 1.73–2.18 Å
V ×1 at 0.4294 0.2019 0.3305; neighbours 5 F at 1.70–1.94 Å, 1 O at 2.18 Å
V ×1 at 0.5464 0.8089 0.6814; neighbours 6 F at 1.71–2.07 Å
O ×1 at 0.7618 0.0135 0.1985; neighbours 2 V at 1.60–2.18 Å
F ×1 at 0.1184 0.6951 0.1022; neighbours 1 V at 1.74 Å
F ×1 at 0.5969 0.4648 0.2125; neighbours 1 V at 1.70 Å
F ×1 at 0.2581 0.1476 0.1160; neighbours 2 V at 1.92 Å
F ×1 at 0.3809 0.8439 0.4471; neighbours 2 V at 1.94 Å
F ×1 at 0.8430 0.7543 0.5625; neighbours 1 V at 1.71 Å
F ×1 at 0.1354 0.2880 0.4335; neighbours 1 V at 1.70 Å
F ×1 at 0.6069 0.1840 0.5458; neighbours 2 V at 1.86–2.07 Å
F ×1 at 0.7385 0.8292 0.8945; neighbours 2 V at 1.90–1.93 Å
F ×1 at 0.4178 0.5141 0.7782; neighbours 1 V at 1.71 Å
F ×1 at 0.2628 0.9679 0.7888; neighbours 2 V at 1.84–2.18 Å
F ×1 at 0.9159 0.2791 0.8764; neighbours 1 V at 1.73 Å
Volume 191.7 Å³ per formula unit, formation energy −950 kcal/mol

### CuV2H14C2N2O4F8
Space group P-1 (No. 2), 33 atoms in the conventional cell
Cell: a = 6.608 Å, b = 6.794 Å, c = 7.446 Å, α = 82.38 °, β = 67.47 °, γ = 72.14 °
V ×2 at 0.5459 0.6527 0.3041; neighbours 1 O at 1.60 Å, 5 F at 1.91–2.14 Å
Cu ×1 at 0.0000 0.5000 0.5000; neighbours 4 F at 1.93–2.26 Å, 2 O at 1.96 Å
H ×2 at 0.0292 0.9077 0.2953; neighbours 1 N at 1.03 Å
H ×2 at 0.8776 0.1519 0.3506; neighbours 1 N at 1.02 Å
H ×2 at 0.7545 0.9915 0.3121; neighbours 1 N at 1.03 Å
H ×2 at 0.8385 0.2207 0.0419; neighbours 1 C at 1.09 Å
H ×2 at 0.1273 0.1445 0.0215; neighbours 1 C at 1.09 Å
H ×2 at 0.7485 0.6606 0.8252; neighbours 1 O at 0.98 Å
H ×2 at 0.6853 0.8264 0.6746; neighbours 1 O at 0.98 Å
C ×2 at 0.9761 0.0918 0.0602; neighbours 2 H at 1.09 Å, 1 N at 1.48 Å, 1 C at 1.52 Å
N ×2 at 0.9058 0.0304 0.2684; neighbours 3 H at 1.02 Å, 1 C at 1.48 Å
O ×2 at 0.6326 0.6209 0.0743; neighbours 1 V at 1.60 Å
O ×2 at 0.8115 0.7153 0.6935; neighbours 2 H at 0.98 Å, 1 Cu at 1.96 Å
F ×2 at 0.2198 0.7185 0.3714; neighbours 1 V at 1.93 Å, 1 Cu at 2.26 Å
F ×2 at 0.1570 0.3805 0.6774; neighbours 1 Cu at 1.93 Å, 1 V at 1.96 Å
F ×2 at 0.5567 0.3648 0.3852; neighbours 2 V at 1.96–2.14 Å
F ×2 at 0.5038 0.9418 0.3216; neighbours 1 V at 1.91 Å
Volume 293.8 Å³ per formula unit, formation energy −1081 kcal/mol

---

# Relaxed crystal structures (±0.05 eV per atom)

### DyPdSb
Space group F-43m (No. 216), 12 atoms in the conventional cell
Cell: a = 6.503 Å
Dy ×4; neighbours 4 Pd at 2.82 Å, 6 Sb at 3.25 Å, 12 Dy at 4.60 Å
Sb ×4; neighbours 4 Pd at 2.82 Å, 6 Dy at 3.25 Å
Pd ×4; neighbours 4 Dy at 2.82 Å, 4 Sb at 2.82 Å
Volume 68.8 Å³ per formula unit, formation energy -3.78 eV per formula unit
Same arrangement of atoms: YPdBi, SrZrCo, LaPdBi, TmPdBi

### MnCoSb
Space group F-43m (No. 216), 96 atoms in the conventional cell
Cell: a = 11.683 Å
Mn ×16; neighbours 5 Co at 2.47–2.59 Å, 6 Sb at 2.90–3.02 Å
Mn ×16; neighbours 3 Co at 2.57 Å, 6 Sb at 2.86–2.91 Å
Co ×4; neighbours 4 Mn at 2.59 Å, 4 Sb at 2.64 Å, 6 Co at 2.85 Å
Co ×4; neighbours 4 Mn at 2.47 Å, 4 Sb at 2.55 Å
Co ×24; neighbours 4 Mn at 2.51–2.57 Å, 4 Sb at 2.53–2.56 Å, 1 Co at 2.85 Å
Sb ×16; neighbours 4 Co at 2.53–2.64 Å, 6 Mn at 2.86–3.02 Å
Sb ×16; neighbours 4 Co at 2.55 Å, 6 Mn at 2.90 Å
Volume 49.8 Å³ per formula unit, formation energy -0.62 eV per formula unit

### TiP2
Space group Pnma (No. 62), 12 atoms in the conventional cell
Cell: a = 6.152 Å, b = 3.335 Å, c = 8.222 Å
Ti ×4; neighbours 9 P at 2.51–2.65 Å, 4 Ti at 3.33–3.37 Å
P ×4; neighbours 5 Ti at 2.57–2.65 Å
P ×4; neighbours 2 P at 2.33 Å, 4 Ti at 2.51–2.60 Å
Volume 42.2 Å³ per formula unit, formation energy -2.58 eV per formula unit

### Ni7Si2P5
Space group Pna2_1 (No. 33), 56 atoms in the conventional cell
Cell: a = 4.911 Å, b = 5.882 Å, c = 23.829 Å
Si ×4; neighbours 6 Ni at 2.24–2.53 Å
Si ×4; neighbours 6 Ni at 2.27–2.51 Å
Ni ×4; neighbours 4 P at 2.23–2.40 Å, 2 Si at 2.35–2.51 Å, 4 Ni at 2.50–3.06 Å
Ni ×4; neighbours 2 P at 2.22–2.39 Å, 4 Si at 2.27–2.48 Å, 4 Ni at 2.49–3.04 Å
Ni ×4; neighbours 4 P at 2.22–2.36 Å, 2 Si at 2.36–2.46 Å, 4 Ni at 2.54–2.87 Å
Ni ×4; neighbours 5 P at 2.23–2.32 Å, 4 Ni at 2.55–3.04 Å
Ni ×4; neighbours 6 P at 2.24–2.40 Å, 4 Ni at 2.54–2.87 Å
Ni ×4; neighbours 2 P at 2.19–2.37 Å, 4 Si at 2.24–2.53 Å, 3 Ni at 2.47–3.06 Å
Ni ×4; neighbours 5 P at 2.24–2.33 Å, 3 Ni at 2.54–2.74 Å
P ×4; neighbours 6 Ni at 2.22–2.39 Å, 1 P at 2.47 Å
P ×4; neighbours 5 Ni at 2.23–2.36 Å, 1 P at 2.47 Å
P ×4; neighbours 5 Ni at 2.24–2.37 Å, 1 P at 2.49 Å
P ×4; neighbours 6 Ni at 2.19–2.40 Å
P ×4; neighbours 6 Ni at 2.24–2.40 Å, 1 P at 2.49 Å
Volume 172.1 Å³ per formula unit, formation energy -6.03 eV per formula unit

### Li3TaO4
Space group I4/mmm (No. 139), 16 atoms in the conventional cell
Cell: a = 4.080 Å, c = 8.458 Å
Li ×2; neighbours 6 O at 2.04–2.32 Å
Li ×4; neighbours 6 O at 2.05–2.11 Å
Ta ×2; neighbours 6 O at 1.91–2.04 Å
O ×4; neighbours 4 Li at 2.04–2.11 Å, 2 Ta at 2.04 Å
O ×4; neighbours 1 Ta at 1.91 Å, 5 Li at 2.05–2.32 Å
Volume 70.4 Å³ per formula unit, formation energy -21.53 eV per formula unit
Same arrangement of atoms: Y4SiS3, Na4B3Cl, In4SbTe3, Ca3UN4

### CH5N7O2
Space group P2_1/c (No. 14), 60 atoms in the conventional cell
Cell: a = 7.943 Å, b = 10.277 Å, c = 7.029 Å, β = 106.30 °
H ×4; neighbours 1 N at 1.02 Å
H ×4; neighbours 1 N at 1.04 Å
H ×4; neighbours 1 N at 1.02 Å
H ×4; neighbours 1 N at 1.03 Å
H ×4; neighbours 1 N at 1.04 Å
C ×4; neighbours 3 N at 1.32–1.44 Å
N ×4; neighbours 2 N at 1.32 Å
N ×4; neighbours 1 C at 1.32 Å, 1 N at 1.33 Å
N ×4; neighbours 2 N at 1.32 Å
N ×4; neighbours 1 C at 1.33 Å, 1 N at 1.33 Å
N ×4; neighbours 2 O at 1.22 Å, 1 C at 1.44 Å
N ×4; neighbours 3 H at 1.03 Å, 1 N at 1.44 Å
N ×4; neighbours 2 H at 1.02 Å, 1 N at 1.44 Å
O ×4; neighbours 1 N at 1.22 Å
O ×4; neighbours 1 N at 1.22 Å
Volume 137.7 Å³ per formula unit, formation energy 1.16 eV per formula unit

### Li2CoOF3
Space group P4_1 (No. 76), 28 atoms in the conventional cell
Cell: a = 5.781 Å, c = 8.433 Å
Li ×4; neighbours 3 F at 1.88–1.92 Å, 1 O at 1.98 Å
Li ×4; neighbours 5 F at 1.93–2.10 Å, 1 O at 2.11 Å
Co ×4; neighbours 2 O at 1.77–1.91 Å, 4 F at 1.98–2.13 Å
O ×4; neighbours 2 Co at 1.77–1.91 Å, 2 Li at 1.98–2.11 Å
F ×4; neighbours 2 Li at 1.92–2.00 Å, 2 Co at 2.09–2.13 Å
F ×4; neighbours 3 Li at 1.88–2.07 Å, 1 Co at 1.99 Å
F ×4; neighbours 3 Li at 1.88–2.10 Å, 1 Co at 1.98 Å
Volume 70.5 Å³ per formula unit, formation energy -17.07 eV per formula unit
Same arrangement of atoms: Li2VOF3, Li2FeOF3

### HgCNSCl
Space group Pnma (No. 62), 20 atoms in the conventional cell
Cell: a = 10.275 Å, b = 4.097 Å, c = 10.115 Å
Hg ×4; neighbours 3 Cl at 2.35–3.10 Å, 1 S at 2.37 Å, 2 N at 2.71 Å
C ×4; neighbours 1 N at 1.17 Å, 1 S at 1.67 Å
S ×4; neighbours 1 C at 1.67 Å, 1 Hg at 2.37 Å
N ×4; neighbours 1 C at 1.17 Å, 2 Hg at 2.71 Å
Cl ×4; neighbours 3 Hg at 2.35–3.10 Å
Volume 106.4 Å³ per formula unit, formation energy -0.18 eV per formula unit